Crystal structures (calculated, from a machine-learned potential, ±0.05 eV/atom)

AlSb
Space group I-4m2 (No. 119), 4 atoms in the conventional cell
Cell: a = 5.365 Å, c = 3.152 Å
Al ×2 at 0.5000 0.0000 0.2500
Sb ×2 at 0.0000 0.0000 0.0000
Volume 45.4 Å³ per formula unit, formation energy 0.026 eV/atom

Li6V3P8O29
Space group P1 (No. 1), 92 atoms in the conventional cell
Cell: a = 9.575 Å, b = 9.606 Å, c = 13.740 Å, α = 89.08 °, β = 89.55 °, γ = 60.19 °
Li: neighbours 4 O at 1.82–2.34 Å
V: neighbours 6 O at 1.76–2.04 Å
P: neighbours 4 O at 1.46–1.61 Å
O: neighbours 1 to 2 P at 1.46–1.61 Å, 0 to 2 Li at 1.82–2.34 Å, 0 to 1 V at 1.76–2.04 Å
Volume 548.2 Å³ per formula unit, formation energy -2.529 eV/atom


Co3Y2Si3O12
Space group Ia-3d (No. 230), 160 atoms in the conventional cell
Cell: a = 12.085 Å
Y ×16 at 0.0000 0.0000 0.0000
Co ×24 at 0.2500 0.3750 0.5000
Si ×24 at 0.7500 0.1250 0.0000
O ×96 at 0.8332 0.5372 0.0611
Volume 220.6 Å³ per formula unit, formation energy -2.682 eV/atom

---

Li9Mn7O16
Space group C2/m (No. 12), 64 atoms in the conventional cell
Cell: a = 9.603 Å, b = 2.809 Å, c = 20.907 Å, β = 96.79 °
Li ×4 at 0.2639 0.5000 0.9464
Li ×4 at 0.2217 0.5000 0.1745
Li ×4 at 0.2373 0.0000 0.3088
Li ×4 at 0.2459 0.5000 0.4360
Li ×2 at 0.0000 0.5000 0.0000
Mn ×4 at 0.0273 0.0000 0.8876
Mn ×4 at 0.4756 0.0000 0.2404
Mn ×4 at 0.4907 0.5000 0.3705
Mn ×2 at 0.5000 0.0000 0.5000
O ×4 at 0.1383 0.5000 0.8549
O ×4 at 0.1265 0.0000 0.9641
O ×4 at 0.0925 0.5000 0.0928
O ×4 at 0.0848 0.0000 0.2078
O ×4 at 0.1045 0.5000 0.3414
O ×4 at 0.1140 0.0000 0.4710
O ×4 at 0.1226 0.5000 0.5998
O ×4 at 0.1344 0.0000 0.7276
Volume 280.0 Å³ per formula unit, formation energy -2.178 eV/atom

---

KOsF6
Space group R-3 (No. 148), 24 atoms in the conventional cell
Cell: a = 7.355 Å, c = 7.290 Å
K ×3 at 0.3333 0.6667 0.1667
Os ×3 at 0.3333 0.6667 0.6667
F ×18 at 0.5011 0.3973 0.1799
Volume 113.8 Å³ per formula unit, formation energy -2.217 eV/atom

---

TbHSO5
Space group P2_1/c (No. 14), 64 atoms in the conventional cell
Cell: a = 7.990 Å, b = 10.853 Å, c = 11.059 Å, β = 132.61 °
Tb ×4 at 0.7110 0.0608 0.8727
Tb ×4 at 0.2228 0.0770 0.4115
H ×4 at 0.4526 0.8772 0.6157
H ×4 at 0.0486 0.0897 0.8544
S ×4 at 0.0934 0.3098 0.1352
S ×4 at 0.6344 0.1727 0.1340
O ×4 at 0.4542 0.0954 0.0962
O ×4 at 0.8549 0.1293 0.2835
O ×4 at 0.6280 0.1738 0.9985
O ×4 at 0.5944 0.3022 0.1544
O ×4 at 0.9076 0.3961 0.0679
O ×4 at 0.2735 0.3728 0.1527
O ×4 at 0.0138 0.2042 0.0252
O ×4 at 0.1812 0.2660 0.2950
O ×4 at 0.5294 0.9522 0.6300
O ×4 at 0.9852 0.0139 0.8553
Volume 88.2 Å³ per formula unit, formation energy -2.373 eV/atom